Crystal structures (computed, ±1.2 kcal/mol per atom)

Na3YB2O6
Space group P2_1/c (No. 14), 48 atoms in the conventional cell
Cell: a = 6.462 Å, b = 8.460 Å, c = 11.961 Å, β = 118.31 °
Na ×4 at 0.3987 0.7007 0.8824; neighbours 7 O at 2.31–2.81 Å
Na ×4 at 0.6709 0.0556 0.8865; neighbours 4 O at 2.26–2.38 Å
Na ×4 at 0.0598 0.2963 0.0703; neighbours 6 O at 2.28–2.49 Å
Y ×4 at 0.9044 0.6271 0.1718; neighbours 7 O at 2.23–2.37 Å
B ×4 at 0.8301 0.5578 0.6203; neighbours 3 O at 1.37–1.40 Å
B ×4 at 0.6371 0.0885 0.3756; neighbours 3 O at 1.38 Å
O ×4 at 0.7475 0.4917 0.9897; neighbours 1 B at 1.38 Å, 1 Y at 2.23 Å, 4 Na at 2.43–2.69 Å
O ×4 at 0.2690 0.1645 0.9768; neighbours 1 B at 1.37 Å, 3 Na at 2.31–2.40 Å, 1 Y at 2.37 Å
O ×4 at 0.2359 0.6914 0.1582; neighbours 1 B at 1.38 Å, 1 Y at 2.29 Å, 3 Na at 2.35–2.54 Å
O ×4 at 0.9226 0.8836 0.2442; neighbours 1 B at 1.40 Å, 2 Na at 2.29–2.81 Å, 2 Y at 2.32 Å
O ×4 at 0.1428 0.9000 0.8934; neighbours 1 B at 1.37 Å, 3 Na at 2.28–2.41 Å, 1 Y at 2.36 Å
O ×4 at 0.5999 0.5646 0.2029; neighbours 1 B at 1.38 Å, 1 Y at 2.23 Å, 2 Na at 2.26–2.47 Å
Volume 143.9 Å³ per formula unit, formation energy -776 kcal/mol

KNdHfZrO6
Space group F-43m (No. 216), 40 atoms in the conventional cell
Cell: a = 8.193 Å
K ×4 at 0.7500 0.2500 0.7500; neighbours 12 O at 2.90 Å
Nd ×4 at 0.2500 0.7500 0.2500; neighbours 12 O at 2.90 Å
Hf ×4 at 0.0000 0.5000 0.5000; neighbours 6 O at 2.04 Å
Zr ×4 at 0.0000 0.0000 0.5000; neighbours 6 O at 2.05 Å
O ×24 at 0.7495 0.0000 0.5000; neighbours 1 Hf at 2.04 Å, 1 Zr at 2.05 Å, 2 K at 2.90 Å, 2 Nd at 2.90 Å
Volume 137.5 Å³ per formula unit, formation energy -782 kcal/mol

AlB3H12
Space group Pna2_1 (No. 33), 64 atoms in the conventional cell
Cell: a = 16.816 Å, b = 6.071 Å, c = 6.137 Å
Al ×4 at 0.1342 0.1452 0.2051; neighbours 6 H at 1.74 Å, 3 B at 2.12 Å
B ×4 at 0.5739 0.4515 0.4933; neighbours 4 H at 1.19–1.27 Å, 1 Al at 2.12 Å
B ×4 at 0.7323 0.5429 0.0868; neighbours 4 H at 1.19–1.27 Å, 1 Al at 2.13 Å
B ×4 at 0.9047 0.5648 0.5446; neighbours 4 H at 1.19–1.27 Å, 1 Al at 2.12 Å
H ×4 at 0.8827 0.7822 0.9763; neighbours 1 B at 1.27 Å, 1 Al at 1.74 Å
H ×4 at 0.6050 0.0185 0.8579; neighbours 1 B at 1.19 Å
H ×4 at 0.9225 0.0650 0.8207; neighbours 1 B at 1.26 Å, 1 Al at 1.74 Å
H ×4 at 0.3348 0.4713 0.4947; neighbours 1 B at 1.27 Å, 1 Al at 1.75 Å
H ×4 at 0.7400 0.7308 0.1385; neighbours 1 B at 1.19 Å
H ×4 at 0.2325 0.0678 0.2615; neighbours 1 B at 1.26 Å, 1 Al at 1.75 Å
H ×4 at 0.9394 0.4440 0.6649; neighbours 1 B at 1.19 Å
H ×4 at 0.1026 0.9378 0.6329; neighbours 1 B at 1.19 Å
H ×4 at 0.9928 0.8862 0.0070; neighbours 1 B at 1.19 Å
H ×4 at 0.7208 0.9567 0.4684; neighbours 1 B at 1.19 Å
H ×4 at 0.4419 0.7534 0.5454; neighbours 1 B at 1.27 Å, 1 Al at 1.74 Å
H ×4 at 0.6642 0.0929 0.1237; neighbours 1 B at 1.27 Å, 1 Al at 1.74 Å
Volume 156.6 Å³ per formula unit, formation energy -33 kcal/mol

MnOF
Space group P1 (No. 1), 24 atoms in the conventional cell
Cell: a = 4.518 Å, b = 4.521 Å, c = 12.459 Å, α = 88.89 °, β = 88.89 °, γ = 89.75 °
Mn ×1 at 0.9891 0.0491 0.8777; neighbours 3 O at 1.87–1.93 Å, 3 F at 1.93–2.26 Å
Mn ×1 at 0.0281 0.9734 0.1251; neighbours 3 O at 1.88–1.93 Å, 3 F at 1.93–2.13 Å
Mn ×1 at 0.9744 0.0346 0.3737; neighbours 3 O at 1.86–2.05 Å, 3 F at 1.93–2.17 Å
Mn ×1 at 0.0524 0.9874 0.6266; neighbours 3 O at 1.84–2.05 Å, 3 F at 1.94–2.32 Å
Mn ×1 at 0.4789 0.4753 0.5002; neighbours 3 O at 1.86–1.94 Å, 3 F at 1.96–2.15 Å
Mn ×1 at 0.5363 0.5399 0.0005; neighbours 3 O at 1.88–1.93 Å, 3 F at 1.93–2.13 Å
Mn ×1 at 0.4702 0.4716 0.2491; neighbours 3 O at 1.89–1.93 Å, 3 F at 1.93–2.13 Å
Mn ×1 at 0.4891 0.4876 0.7514; neighbours 3 O at 1.84–1.94 Å, 3 F at 1.98–2.15 Å
O ×1 at 0.1734 0.1779 0.2480; neighbours 3 Mn at 1.89–1.93 Å
O ×1 at 0.1975 0.1769 0.5051; neighbours 3 Mn at 1.84–2.05 Å
O ×1 at 0.1922 0.2097 0.7582; neighbours 3 Mn at 1.84–2.05 Å
O ×1 at 0.3283 0.6841 0.1254; neighbours 3 Mn at 1.88–1.93 Å
O ×1 at 0.3199 0.6689 0.6241; neighbours 3 Mn at 1.88–1.94 Å
O ×1 at 0.6921 0.3430 0.8764; neighbours 3 Mn at 1.88–1.92 Å
O ×1 at 0.6594 0.3020 0.3732; neighbours 3 Mn at 1.86–1.94 Å
O ×1 at 0.8337 0.8305 0.0009; neighbours 3 Mn at 1.88–1.93 Å
F ×1 at 0.2335 0.2393 0.0019; neighbours 3 Mn at 1.93–2.13 Å
F ×1 at 0.2952 0.7494 0.8755; neighbours 3 Mn at 1.93–2.14 Å
F ×1 at 0.2508 0.7081 0.3742; neighbours 3 Mn at 1.93–2.15 Å
F ×1 at 0.7266 0.2761 0.1250; neighbours 3 Mn at 1.93–2.13 Å
F ×1 at 0.7253 0.2654 0.6248; neighbours 3 Mn at 1.94–2.15 Å
F ×1 at 0.7717 0.7709 0.2518; neighbours 3 Mn at 1.93–2.17 Å
F ×1 at 0.7751 0.7904 0.4904; neighbours 3 Mn at 1.96–2.32 Å
F ×1 at 0.8069 0.7884 0.7407; neighbours 3 Mn at 1.98–2.26 Å
Volume 31.8 Å³ per formula unit, formation energy -162 kcal/mol

Ba2GdTaO6
Space group Fm-3m (No. 225), 40 atoms in the conventional cell
Cell: a = 8.479 Å
Ba ×8 at 0.7500 0.2500 0.2500; neighbours 12 O at 3.00 Å
Gd ×4 at 0.0000 0.0000 0.0000; neighbours 6 O at 2.25 Å
Ta ×4 at 0.5000 0.0000 0.0000; neighbours 6 O at 1.99 Å
O ×24 at 0.7344 0.0000 0.0000; neighbours 1 Ta at 1.99 Å, 1 Gd at 2.25 Å, 4 Ba at 3.00 Å
Volume 152.4 Å³ per formula unit, formation energy -804 kcal/mol

CoAs2
Space group P2_1/c (No. 14), 12 atoms in the conventional cell
Cell: a = 5.883 Å, b = 5.840 Å, c = 5.930 Å, β = 116.17 °
Co ×4 at 0.7288 0.0004 0.7156; neighbours 6 As at 2.31–2.40 Å, 1 Co at 2.78 Å
As ×4 at 0.6582 0.3650 0.8245; neighbours 3 Co at 2.31 Å, 1 As at 2.46 Å
As ×4 at 0.8454 0.6329 0.6344; neighbours 3 Co at 2.37–2.40 Å, 1 As at 2.46 Å
Volume 45.7 Å³ per formula unit, formation energy -26 kcal/mol